Relaxed crystal structures (calculated, ±1.2 kcal/mol per atom)

BaHfB2O6
Space group R-3c (No. 167), 60 atoms in the conventional cell
Cell: a = 5.131 Å, c = 33.839 Å
Ba ×6 at 0.3333 0.6667 0.4167
Hf ×6 at 0.6667 0.3333 0.3333
B ×12 at 0.3333 0.6667 0.5355
O ×36 at 0.1226 0.7561 0.5364
Volume 128.6 Å³ per formula unit, formation energy -762 kcal/mol
Same arrangement of atoms: BaMgC2O6, BaZrB2O6

Rb4CO6
Space group P1 (No. 1), 11 atoms in the conventional cell
Cell: a = 5.592 Å, b = 5.805 Å, c = 7.226 Å, α = 97.58 °, β = 96.52 °, γ = 97.35 °
Rb ×1 at 0.6592 0.0790 0.8024
Rb ×1 at 0.0838 0.8987 0.1255
Rb ×1 at 0.2154 0.5148 0.7634
Rb ×1 at 0.6598 0.6158 0.4147
C ×1 at 0.1203 0.9795 0.5845
O ×1 at 0.9669 0.0823 0.4906
O ×1 at 0.5493 0.7563 0.0693
O ×1 at 0.1579 0.0251 0.7659
O ×1 at 0.7341 0.5862 0.8105
O ×1 at 0.6610 0.5539 0.9955
O ×1 at 0.2357 0.8273 0.4977
Volume 228.6 Å³ per formula unit, formation energy -379 kcal/mol

AlH12C3N3
Space group C2/c (No. 15), 304 atoms in the conventional cell
Cell: a = 13.504 Å, b = 11.731 Å, c = 16.428 Å, β = 98.38 °
Al ×4 at 0.0000 0.6940 0.2500
Al ×4 at 0.0000 0.4484 0.2500
Al ×8 at 0.9432 0.8403 0.3772
H ×8 at 0.8917 0.4201 0.3646
H ×8 at 0.9377 0.2873 0.3383
H ×8 at 0.8355 0.3480 0.2755
H ×8 at 0.4097 0.5340 0.2979
H ×8 at 0.3320 0.5206 0.3737
H ×8 at 0.3028 0.4450 0.2802
H ×8 at 0.0197 0.7651 0.5215
H ×8 at 0.8936 0.8034 0.5190
H ×8 at 0.9863 0.9094 0.5285
H ×8 at 0.8545 0.5662 0.1836
H ×8 at 0.9078 0.6395 0.0724
H ×8 at 0.9097 0.6348 0.3673
H ×8 at 0.7748 0.6144 0.2666
H ×8 at 0.9212 0.8914 0.2061
H ×8 at 0.7964 0.7663 0.1599
H ×8 at 0.9258 0.3906 0.0766
H ×8 at 0.9003 0.4752 0.9875
H ×8 at 0.8111 0.4671 0.0574
H ×8 at 0.7463 0.6547 0.4066
H ×8 at 0.1481 0.1942 0.3272
H ×8 at 0.2314 0.2988 0.3745
H ×8 at 0.2916 0.4589 0.1066
H ×8 at 0.2330 0.3562 0.0359
H ×8 at 0.3548 0.4059 0.0269
C ×8 at 0.8912 0.4698 0.0522
C ×8 at 0.7257 0.7106 0.3533
C ×8 at 0.3043 0.3831 0.0703
C ×8 at 0.9073 0.3683 0.3125
C ×8 at 0.3646 0.4725 0.3269
C ×8 at 0.9636 0.8288 0.4978
N ×8 at 0.9296 0.5662 0.1813
N ×8 at 0.9423 0.5664 0.0953
N ×8 at 0.8938 0.6988 0.3249
N ×8 at 0.7893 0.6941 0.2897
N ×8 at 0.9370 0.8209 0.1738
N ×8 at 0.8458 0.7880 0.1211
Volume 160.9 Å³ per formula unit, formation energy -72 kcal/mol

---

Relaxed crystal structures (±1.5 kcal/mol per atom)

ZrH16C5N2O3F4
Space group P1 (No. 1), 124 atoms in the conventional cell
Cell: a = 9.245 Å, b = 9.255 Å, c = 14.402 Å, α = 89.97 °, β = 89.98 °, γ = 61.89 °
Zr: neighbours 5 F at 1.95–2.16 Å, 2 O at 2.09–2.18 Å
H: neighbours 0 to 1 O at 0.97–0.99 Å, 0 to 1 C at 1.08 Å
C: neighbours 0 to 1 O at 1.27 Å, 1 to 2 N at 1.34–1.46 Å, 0 to 3 H at 1.08 Å
N: neighbours 3 C at 1.34–1.46 Å
O: neighbours 0 to 1 C at 1.27 Å, 0 to 1 Zr at 2.09–2.18 Å, 0 to 2 H at 0.97–0.99 Å
F: neighbours 1 to 2 Zr at 1.95–2.16 Å
Volume 271.7 Å³ per formula unit, formation energy −726 kcal/mol

Na6Ca3SnP4S2O24
Space group P1 (No. 1), 120 atoms in the conventional cell
Cell: a = 8.931 Å, b = 9.010 Å, c = 22.340 Å, α = 88.55 °, β = 89.93 °, γ = 60.40 °
Na: neighbours 5 to 9 O at 2.21–3.04 Å
Ca: neighbours 6 to 7 O at 2.21–3.15 Å
Sn: neighbours 6 O at 2.00–2.11 Å
P: neighbours 4 O at 1.50–1.60 Å
S: neighbours 4 O at 1.45–1.51 Å
O: neighbours 0 to 1 S at 1.45–1.51 Å, 0 to 2 Ca at 2.21–3.15 Å, 0 to 3 Na at 2.21–3.04 Å, 0 to 1 P at 1.50–1.60 Å, 0 to 1 Sn at 2.00–2.11 Å
Volume 520.8 Å³ per formula unit, formation energy −2356 kcal/mol

UAl2
Space group P6_3/mmc (No. 194), 24 atoms in the conventional cell
Cell: a = 5.569 Å, c = 16.866 Å
U ×4 at 0.3333 0.6667 0.8286
U ×4 at 0.0000 0.0000 0.0776
Al ×6 at 0.8418 0.1582 0.7500
Al ×6 at 0.5000 0.0000 0.5000
Al ×4 at 0.6667 0.3333 0.6274
Volume 56.6 Å³ per formula unit, formation energy −23 kcal/mol